# MnPd2Ga polymorphs (computed, ±7 meV/atom)

a) P4mm, 59.3 Å³ per formula unit, relative energy 146 meV/atom; a = 3.305 Å, c = 5.428 Å
   Mn (0.000, 0.000, 0.268): 6 Pd at 2.60–2.77 Å, 4 Ga at 2.82 Å, 4 Mn at 3.30 Å
   Ga (0.500, 0.500, 0.976): 6 Pd at 2.57–2.73 Å, 4 Mn at 2.82 Å
   Pd (0.500, 0.500, 0.478): 4 Mn at 2.60 Å, 2 Ga at 2.70–2.73 Å, 8 Pd at 2.85–3.30 Å
   Pd (0.000, 0.000, 0.778): 4 Ga at 2.57 Å, 2 Mn at 2.66–2.77 Å, 8 Pd at 2.85–3.30 Å

b) Fm-3m, 57.8 Å³ per formula unit, relative energy 0 meV/atom; a = 6.137 Å
   Mn (0.000, 0.000, 0.000): 8 Pd at 2.66 Å, 6 Ga at 3.07 Å
   Ga (0.000, 0.500, 0.000): 8 Pd at 2.66 Å, 6 Mn at 3.07 Å
   Pd (0.750, 0.250, 0.250): 4 Ga at 2.66 Å, 4 Mn at 2.66 Å, 6 Pd at 3.07 Å

c) P4/mmm, 58.1 Å³ per formula unit, relative energy 21 meV/atom; a = 4.276 Å, c = 3.179 Å
   Mn (0.000, 0.000, 0.500): 8 Pd at 2.66 Å, 4 Ga at 3.02 Å, 2 Mn at 3.18 Å
   Ga (0.500, 0.500, 0.500): 8 Pd at 2.66 Å, 4 Mn at 3.02 Å
   Pd (0.500, 0.000, 0.000): 4 Ga at 2.66 Å, 4 Mn at 2.66 Å, 6 Pd at 3.02–3.18 Å